# Crystal structure (computed, ±0.05 eV/atom)

### Y2PdSn
Space group Imm2 (No. 44), 8 atoms in the conventional cell
Cell: a = 4.926 Å, b = 7.373 Å, c = 5.245 Å
Y ×4 at 0.0000 0.2394 0.7717; neighbours 4 Pd at 2.87–3.66 Å, 4 Sn at 3.12–3.19 Å, 6 Y at 3.53–3.84 Å
Sn ×2 at 0.5000 0.5000 0.7789; neighbours 8 Y at 3.12–3.19 Å, 2 Pd at 3.23 Å
Pd ×2 at 0.0000 0.5000 0.1769; neighbours 8 Y at 2.87–3.66 Å, 2 Sn at 3.23 Å
Volume 95.3 Å³ per formula unit, formation energy -0.842 eV/atom